Lowest-energy products of mixtures of solids, 0 K (computed, machine-learned potential)

5 Al2S3 + 9 Y2S3 -> 2 Y9Al5S21
Formation energies (kJ/mol): Al2S3 −638.2; Y2S3 −1175.5; Y9Al5S21 −6922.6.
ΔE = 2×(−6922.6) − 5×(−638.2) − 9×(−1175.5) ≈ −75 ± 90 kJ/mol

PmI3 + Mn: no products of lower energy found

3 Na2O + 2 Ho -> 6 Na + Ho2O3
Formation energies (kJ/mol): Na2O −414; Ho 0; Na 0; Ho2O3 −1888.
ΔE = 6×(0) + 1×(−1888) − 3×(−414) − 2×(0) = −646 ± 20 kJ/mol

GeO2 + TcO2: no products of lower energy found

AgCl + ZnCl2: no products of lower energy found

HgBr2 + Ir: no products of lower energy found

EuS + PdS: no products of lower energy found

FeBr3 + LuBr3: no products of lower energy found

2 TiO2 + Nb = NbO + Ti2O3   -49 ± 13 kJ/mol
Sb2O3 + Os: no products of lower energy found
10 Bi2O3 + 10 ReO2 = 5 Bi + 4 Bi3ReO8 + 3 BiRe2O6   -249 ± 80 kJ/mol

In2Te3 + 6 Cs = 2 In + 3 Cs2Te
Formation energies (eV): In2Te3 −1.967; Cs 0.000; In 0.000; Cs2Te −3.675.
ΔE = 2×(0.000) + 3×(−3.675) − 1×(−1.967) − 6×(0.000) ≈ −9.06 ± 0.4 eV

ThF4 + PtF4: no products of lower energy found

ZnI2 + Eu = Zn + EuI2
Formation energies (eV): ZnI2 −2.25; Eu 0.00; Zn 0.00; EuI2 −5.78.
ΔE = 1×(0.00) + 1×(−5.78) − 1×(−2.25) − 1×(0.00) = −3.53 ± 0.08 eV

SrS + ReS2: no products of lower energy found

GdBr3 + Au: no products of lower energy found

La2O3 + 2 Pr = 2 La + Pr2O3
Formation energies (kJ/mol): La2O3 -1792; Pr 0; La 0; Pr2O3 -1798.
ΔE = 2×(0) + 1×(-1798) − 1×(-1792) − 2×(0) = -6 ± 13 kJ/mol

3 WTe2 + 4 Lu = 3 W + 2 Lu2Te3
Formation energies (kJ/mol): WTe2 -45; Lu 0; W 0; Lu2Te3 -761.
ΔE = 3×(0) + 2×(-761) − 3×(-45) − 4×(0) = -1387 ± 50 kJ/mol

Cr2S3 + CdS = CdCr2S4
Formation energies (kJ/mol): Cr2S3 -442.8; CdS -154.5; CdCr2S4 -620.3.
ΔE = 1×(-620.3) − 1×(-442.8) − 1×(-154.5) ≈ -23 ± 15 kJ/mol

Ca3N2 + 2 Sm = 3 Ca + 2 SmN
Formation energies (kJ/mol): Ca3N2 -407; Sm 0; Ca 0; SmN -319.
ΔE = 3×(0) + 2×(-319) − 1×(-407) − 2×(0) = -231 ± 60 kJ/mol

ZnCl2 + Cu: no products of lower energy found

CuBr2 + BeBr2: no products of lower energy found

Ca3N2 + CrN = Ca3CrN3
Formation energies (kJ/mol): Ca3N2 -406.8; CrN -116.8; Ca3CrN3 -632.3.
ΔE = 1×(-632.3) − 1×(-406.8) − 1×(-116.8) ≈ -109 ± 20 kJ/mol

4 PrI3 + Ti = 2 Pr2I5 + TiI2
Formation energies (kJ/mol): PrI3 -595.1; Ti 0.0; Pr2I5 -1080.9; TiI2 -250.7.
ΔE = 2×(-1080.9) + 1×(-250.7) − 4×(-595.1) − 1×(0.0) ≈ -32 ± 30 kJ/mol

3 WBr6 + 4 Tc = 4 TcBr3 + 3 WBr2
Formation energies (kJ/mol): WBr6 -297.2; Tc 0.0; TcBr3 -166.8; WBr2 -151.8.
ΔE = 4×(-166.8) + 3×(-151.8) − 3×(-297.2) − 4×(0.0) ≈ -231 ± 50 kJ/mol

MnBr2 + SbBr3: no products of lower energy found

Al2O3 + TiO2: no products of lower energy found

Pm2O3 + Yb2O3: no products of lower energy found

ThI4 + Hf: no products of lower energy found

TcI4 + 4 Ag = Tc + 4 AgI
Formation energies (kcal/mol): TcI4 -14; Ag 0; Tc 0; AgI -15.
ΔE = 1×(0) + 4×(-15) − 1×(-14) − 4×(0) = -46 ± 4 kcal/mol

TbI3 + AgI: no products of lower energy found

18 Tl2Te3 + 9 Ag2Te = 20 Te + 32 TlTe + Ag18Tl4Te11
Formation energies (kcal/mol): Tl2Te3 -19.4; Ag2Te -7.9; Te 0.0; TlTe -9.8; Ag18Tl4Te11 -132.1.
ΔE = 20×(0.0) + 32×(-9.8) + 1×(-132.1) − 18×(-19.4) − 9×(-7.9) ≈ -25 ± 40 kcal/mol

CuBr2 + 2 K = Cu + 2 KBr
Formation energies (kcal/mol): CuBr2 -29.7; K 0.0; Cu 0.0; KBr -92.5.
ΔE = 1×(0.0) + 2×(-92.5) − 1×(-29.7) − 2×(0.0) ≈ -155 ± 2 kcal/mol

3 Nd2Te3 + 2 Hf = Hf2Te + 2 Nd3Te4
Formation energies (kcal/mol): Nd2Te3 -198.7; Hf 0.0; Hf2Te -43.5; Nd3Te4 -280.3.
ΔE = 1×(-43.5) + 2×(-280.3) − 3×(-198.7) − 2×(0.0) ≈ -8 ± 15 kcal/mol

HoCl3 + 3 Na = Ho + 3 NaCl
Formation energies (kcal/mol): HoCl3 -231.2; Na 0.0; Ho 0.0; NaCl -98.7.
ΔE = 1×(0.0) + 3×(-98.7) − 1×(-231.2) − 3×(0.0) ≈ -65 ± 3 kcal/mol

Cr2S3 + 3 Tm2S3 → 2 Tm3CrS6
Formation energies (eV): Cr2S3 -4.589; Tm2S3 -11.825; Tm3CrS6 -20.118.
ΔE = 2×(-20.118) − 1×(-4.589) − 3×(-11.825) ≈ -0.17 ± 0.5 eV

Au2O3 + SnO2: no products of lower energy found

ThF4 + Sn: no products of lower energy found

ZrF4 + Pd: no products of lower energy found

2 CrTe3 + 5 Tb2Te3 → Cr2Te3 + 2 Tb5Te9
Formation energies (eV): CrTe3 -0.922; Tb2Te3 -8.157; Cr2Te3 -1.770; Tb5Te9 -21.033.
ΔE = 1×(-1.770) + 2×(-21.033) − 2×(-0.922) − 5×(-8.157) ≈ -1.21 ± 1 eV

PbS + Be → Pb + BeS
Formation energies (eV): PbS -0.99; Be 0.00; Pb 0.00; BeS -2.67.
ΔE = 1×(0.00) + 1×(-2.67) − 1×(-0.99) − 1×(0.00) = -1.68 ± 0.1 eV